## Relaxed crystal structures (computed, ±0.07 eV/atom)

URuSb
Space group P-62m (No. 189), 9 atoms in the conventional cell
Cell: a = 7.353 Å, c = 3.939 Å
U ×3 at 0.0000 0.4079 0.5000; neighbours 5 Ru at 2.97–3.00 Å, 6 Sb at 3.14–3.29 Å, 6 U at 3.86–3.94 Å
Sb ×3 at 0.0000 0.7397 0.0000; neighbours 4 Ru at 2.75 Å, 6 U at 3.14–3.29 Å, 2 Sb at 3.32 Å
Ru ×2 at 0.3333 0.6667 0.0000; neighbours 3 Sb at 2.76 Å, 6 U at 2.97 Å
Ru ×1 at 0.0000 0.0000 0.5000; neighbours 6 Sb at 2.75 Å, 3 U at 3.00 Å
Volume 61.5 Å³ per formula unit, formation energy -0.545 eV/atom
Same arrangement of atoms: HfNiAl, TmPdSn, MgPrPd, NdAuCd

Zr6Ni16Ge7
Space group Fm-3m (No. 225), 116 atoms in the conventional cell
Cell: a = 11.582 Å
Zr ×24 at 0.7932 0.5000 0.5000; neighbours 8 Ni at 2.80 Å, 5 Ge at 2.94–3.40 Å, 4 Zr at 3.39 Å
Ni ×32 at 0.3814 0.8814 0.8814; neighbours 4 Ge at 2.38–2.55 Å, 6 Ni at 2.59–2.75 Å, 3 Zr at 2.80 Å
Ni ×32 at 0.8308 0.6692 0.6692; neighbours 3 Ge at 2.36 Å, 6 Ni at 2.59–2.65 Å, 3 Zr at 2.81 Å
Ge ×24 at 0.2500 0.7500 0.5000; neighbours 8 Ni at 2.36–2.55 Å, 4 Zr at 2.94 Å
Ge ×4 at 0.5000 0.0000 0.0000; neighbours 8 Ni at 2.38 Å, 6 Zr at 3.40 Å
Volume 388.4 Å³ per formula unit, formation energy -0.659 eV/atom
Same arrangement of atoms: Nb6Co16Ge7, Zr6Co16Ge7, Zr6Cu16Al7, Hf6Fe16Si7

Pr2Ru3Ge5
Space group Ibam (No. 72), 40 atoms in the conventional cell
Cell: a = 9.934 Å, b = 12.417 Å, c = 5.804 Å
Pr ×8 at 0.7310 0.8631 0.5000; neighbours 10 Ge at 2.98–3.44 Å, 7 Ru at 3.21–3.77 Å, 4 Pr at 4.06–4.47 Å
Ge ×4 at 0.5000 0.0000 0.2500; neighbours 4 Ru at 2.50 Å, 4 Pr at 3.20 Å
Ge ×8 at 0.5000 0.2908 0.7500; neighbours 3 Ru at 2.49–2.60 Å, 2 Ge at 2.68 Å, 4 Pr at 3.17–3.32 Å
Ge ×8 at 0.1718 0.0903 0.0000; neighbours 3 Ru at 2.44–2.51 Å, 2 Ge at 2.68 Å, 4 Pr at 2.98–3.44 Å
Ru ×4 at 0.5000 0.5000 0.7500; neighbours 6 Ge at 2.51–2.60 Å, 2 Ru at 2.90 Å, 4 Pr at 3.48 Å
Ru ×8 at 0.4072 0.1460 0.0000; neighbours 5 Ge at 2.44–2.50 Å, 5 Pr at 3.21–3.77 Å, 2 Ru at 3.44 Å
Volume 179.0 Å³ per formula unit, formation energy -0.714 eV/atom